TlCu4Se3 polymorphs (calculated, ±5 kJ/mol)

a) P4/mmm, 151.4 Å³ per formula unit, relative energy 0.0 kJ/mol; a = 3.913 Å, c = 9.886 Å
   Tl (0.500, 0.500, 0.500): 8 Se at 3.36 Å
   Cu (0.500, 0.000, 0.162): 4 Se at 2.42–2.53 Å
   Se (0.000, 0.000, 0.306): 4 Cu at 2.42 Å, 4 Tl at 3.36 Å
   Se (0.500, 0.500, 0.000): 8 Cu at 2.53 Å
b) Pnnm, 152.3 Å³ per formula unit, relative energy 7.5 kJ/mol; a = 12.317 Å, b = 12.718 Å, c = 3.890 Å
   Tl (0.896, 0.372, 0.000): 8 Se at 3.28–3.47 Å
   Cu (0.596, 0.461, 0.000): 4 Se at 2.37–2.69 Å, 1 Cu at 2.42 Å
   Cu (0.590, 0.270, 0.000): 4 Se at 2.35–2.58 Å, 1 Cu at 2.42 Å
   Cu (0.816, 0.078, 0.000): 4 Se at 2.42–2.65 Å
   Cu (0.801, 0.673, 0.000): 4 Se at 2.44–2.60 Å
   Se (0.618, 0.087, 0.000): 4 Cu at 2.35–2.44 Å, 4 Tl at 3.36–3.40 Å
   Se (0.182, 0.131, 0.000): 6 Cu at 2.50–2.65 Å, 2 Tl at 3.28 Å
   Se (0.592, 0.647, 0.000): 6 Cu at 2.37–2.69 Å, 2 Tl at 3.47 Å

* * *

Isostructural TlASe2, A = Pr, Nd, Sm, Tb, Dy, Ho, Er, Tm, Yb and Lu, R-3m (No. 166) (±3 kJ/mol per atom)

| compound | a (Å) | c (Å) | volume per formula unit (Å³) | energy of formation (kJ/mol) |
| --- | --- | --- | --- | --- |
| TlPrSe2 | 4.278 | 22.815 | 120.5 | −590 |
| TlNdSe2 | 4.253 | 22.831 | 119.2 | −591 |
| TlSmSe2 | 4.210 | 22.871 | 117.0 | −587 |
| TlTbSe2 | 4.145 | 22.957 | 113.8 | −592 |
| TlDySe2 | 4.150 | 22.884 | 113.8 | −598 |
| TlHoSe2 | 4.138 | 22.872 | 113.0 | −598 |
| TlErSe2 | 4.122 | 22.864 | 112.1 | −600 |
| TlTmSe2 | 4.102 | 22.919 | 111.3 | −592 |
| TlYbSe2 | 4.074 | 22.904 | 109.7 | −527 |
| TlLuSe2 | 4.054 | 22.994 | 109.1 | −585 |

* * *

Tl–Se compounds (±0.7 kcal/mol per atom of the compound)

| compound | Se per Tl | formation energy per Tl (kcal/mol) | formation energy per Se (kcal/mol) |
| --- | --- | --- | --- |
| Tl5Se3 | 0.60 | -11 | -19 |
| TlSe | 1.00 | -15 | -15 |

* * *

Relaxed crystal structure (±3 kJ/mol per atom)

TlCrSe2
Space group R3m (No. 160), 12 atoms in the conventional cell
Cell: a = 3.319 Å, c = 27.409 Å
Tl ×3; neighbours 4 Se at 3.09–3.54 Å
Cr ×3; neighbours 6 Se at 2.45 Å
Se ×3; neighbours 3 Cr at 2.46 Å, 3 Tl at 3.54 Å
Se ×3; neighbours 3 Cr at 2.45 Å, 1 Tl at 3.09 Å
Volume 87.1 Å³ per formula unit, formation energy -167 kJ/mol

* * *

Numbers of Se neighbours of Tl, 354 sites with Se alone

| neighbours | share |
| --- | --- |
| 4 | 14% |
| 5 | 19% |
| 6 | 20% |
| 7 | 12% |
| 8 | 27% |
| 9 | 6% |
| other | 3% |

* * *

Median bond lengths in relaxed crystals

bond: Tl–Se, Tl–Se, Tl–Se, Tl–Se, Tl–Se, Tl–Se
neighbours: 4, 5, 6, 7, 8, 9
average length, median (Å): 2.67, 3.22, 3.28, 3.38, 3.38, 3.43
average length, middle 80% (Å): 2.55–3.20, 3.15–3.30, 3.18–3.37, 3.25–3.52, 3.33–3.45, 3.27–3.47
crystals: 23, 12, 40, 16, 58, 6
example: Tl3TaSe4, Tl9SbSe6, TlNb6Se8, TlAgSe2, TlCuHfSe3, TlSbP2Se6

* * *

Relaxed crystal structures (±0.7 kcal/mol per atom)

### Tl2SeO4
Space group P2_12_12_1 (No. 19), 28 atoms in the conventional cell
Cell: a = 6.265 Å, b = 7.829 Å, c = 10.541 Å
Tl ×4 at 0.4712 0.7431 0.2829; neighbours 8 O at 2.69–3.02 Å
Tl ×4 at 0.9802 0.9240 0.0808; neighbours 3 O at 2.66–2.76 Å
Se ×4 at 0.9921 0.4528 0.0838; neighbours 4 O at 1.64 Å
O ×4 at 0.4193 0.2430 0.9511; neighbours 1 Se at 1.64 Å, 3 Tl at 2.66–3.02 Å
O ×4 at 0.3021 0.5433 0.6808; neighbours 1 Se at 1.65 Å, 3 Tl at 2.69–3.02 Å
O ×4 at 0.4427 0.4477 0.4515; neighbours 1 Se at 1.65 Å, 3 Tl at 2.68–2.99 Å
O ×4 at 0.2084 0.0507 0.3470; neighbours 1 Se at 1.64 Å, 2 Tl at 2.86–2.99 Å
Volume 129.3 Å³ per formula unit, formation energy -149 kcal/mol

### Tl2SeO4
Space group Cc (No. 9), 28 atoms in the conventional cell
Cell: a = 6.445 Å, b = 10.255 Å, c = 8.168 Å, β = 90.01 °
Tl ×4 at 0.4723 0.1931 0.2571; neighbours 4 O at 2.64–2.93 Å
Tl ×4 at 0.9853 1.0000 0.0074; neighbours 6 O at 2.81–2.87 Å
Se ×4 at 0.5063 0.1411 0.7566; neighbours 4 O at 1.64–1.66 Å
O ×4 at 0.6874 0.0261 0.7580; neighbours 1 Se at 1.66 Å, 3 Tl at 2.64–2.82 Å
O ×4 at 0.5342 0.2325 0.9193; neighbours 1 Se at 1.64 Å, 2 Tl at 2.82–2.85 Å
O ×4 at 0.5344 0.2301 0.5918; neighbours 1 Se at 1.64 Å, 2 Tl at 2.79–2.87 Å
O ×4 at 0.2804 0.0657 0.7574; neighbours 1 Se at 1.65 Å, 3 Tl at 2.87–2.93 Å
Volume 135.0 Å³ per formula unit, formation energy -145 kcal/mol

### Tl2Se3O12
Space group P2_1/c (No. 14), 68 atoms in the conventional cell
Cell: a = 8.745 Å, b = 9.311 Å, c = 14.661 Å, β = 123.50 °
Tl ×4 at 0.8614 0.0297 0.1104; neighbours 6 O at 2.17–2.23 Å
Tl ×4 at 0.6430 0.0373 0.3844; neighbours 6 O at 2.17–2.29 Å
Se ×4 at 0.9640 0.8719 0.3568; neighbours 4 O at 1.63–1.65 Å
Se ×4 at 0.7418 0.3732 0.3376; neighbours 4 O at 1.63 Å
Se ×4 at 0.4564 0.2543 0.4984; neighbours 4 O at 1.63 Å
O ×4 at 0.9450 0.7120 0.3053; neighbours 1 Se at 1.64 Å, 1 Tl at 2.23 Å
O ×4 at 0.6017 0.1180 0.0710; neighbours 1 Se at 1.63 Å, 1 Tl at 2.17 Å
O ×4 at 0.4652 0.2098 0.3935; neighbours 1 Se at 1.63 Å, 1 Tl at 2.29 Å
O ×4 at 0.8741 0.4158 0.2954; neighbours 1 Se at 1.63 Å, 1 Tl at 2.20 Å
O ×4 at 0.8603 0.9908 0.2596; neighbours 1 Se at 1.63 Å, 1 Tl at 2.22 Å
O ×4 at 0.5050 0.3826 0.0800; neighbours 1 Se at 1.64 Å, 1 Tl at 2.18 Å
O ×4 at 0.8606 0.8792 0.4228; neighbours 1 Se at 1.65 Å, 1 Tl at 2.22 Å
O ×4 at 0.5684 0.4836 0.2907; neighbours 1 Se at 1.64 Å, 1 Tl at 2.24 Å
O ×4 at 0.2507 0.3141 0.4562; neighbours 1 Se at 1.64 Å, 1 Tl at 2.21 Å
O ×4 at 0.8636 0.3772 0.4718; neighbours 1 Se at 1.64 Å, 1 Tl at 2.22 Å
O ×4 at 0.6741 0.2085 0.2952; neighbours 1 Se at 1.64 Å, 1 Tl at 2.17 Å
O ×4 at 0.8174 0.4092 0.0605; neighbours 1 Se at 1.64 Å, 1 Tl at 2.21 Å
Volume 248.9 Å³ per formula unit, formation energy -301 kcal/mol

### Tl2Se3O9
Space group P2_1/c (No. 14), 56 atoms in the conventional cell
Cell: a = 4.542 Å, b = 11.220 Å, c = 16.793 Å, β = 99.11 °
Tl ×4 at 0.1192 0.5611 0.7943; neighbours 6 O at 2.16–2.31 Å
Tl ×4 at 0.3922 0.3506 0.6247; neighbours 7 O at 2.19–2.48 Å
Se ×4 at 0.3753 0.8227 0.6891; neighbours 3 O at 1.67–1.74 Å
Se ×4 at 0.8100 0.5567 0.5885; neighbours 3 O at 1.70–1.71 Å
Se ×4 at 0.7366 0.8949 0.4546; neighbours 3 O at 1.68–1.73 Å
O ×4 at 0.8980 0.6262 0.6788; neighbours 1 Se at 1.70 Å, 1 Tl at 2.16 Å
O ×4 at 0.8704 0.8335 0.3726; neighbours 1 Se at 1.73 Å, 2 Tl at 2.21–2.39 Å
O ×4 at 0.5587 0.0261 0.5902; neighbours 1 Se at 1.68 Å, 1 Tl at 2.27 Å
O ×4 at 0.9490 0.3913 0.8404; neighbours 1 Se at 1.67 Å, 1 Tl at 2.24 Å
O ×4 at 0.4362 0.5338 0.5824; neighbours 1 Se at 1.70 Å, 1 Tl at 2.19 Å
O ×4 at 0.4124 0.2360 0.5203; neighbours 1 Se at 1.70 Å, 1 Tl at 2.19 Å
O ×4 at 0.0934 0.5883 0.3884; neighbours 1 Se at 1.71 Å, 2 Tl at 2.29–2.48 Å
O ×4 at 0.4336 0.4329 0.7502; neighbours 1 Se at 1.74 Å, 2 Tl at 2.23–2.28 Å
O ×4 at 0.6616 0.2576 0.2250; neighbours 1 Se at 1.73 Å, 2 Tl at 2.27–2.31 Å
Volume 211.2 Å³ per formula unit, formation energy -288 kcal/mol

* * *

Tl6Si2O7 polymorphs (±7 meV/atom)

a) P-3, 312.6 Å³ per formula unit, relative energy 0 meV/atom
   Tl: 4 O at 2.38–2.97 Å
   Tl: 3 O at 2.44–2.46 Å
   Si: 4 O at 1.62–1.65 Å
   Si: 4 O at 1.62–1.65 Å
   O: 1 Si at 1.62 Å, 3 Tl at 2.44–2.63 Å
   O: 2 Si at 1.65 Å, 3 Tl at 2.97 Å
   O: 1 Si at 1.62 Å, 3 Tl at 2.38–2.75 Å
b) P3, 319.3 Å³ per formula unit, relative energy 161 meV/atom
   Tl: 3 O at 2.33–2.88 Å
   Tl: 4 O at 2.40–3.08 Å
   Si: 3 O at 1.57 Å
   Si: 4 O at 1.63 Å
   O: 1 Si at 1.57 Å, 3 Tl at 2.56–2.88 Å
   O: 1 Si at 1.63 Å, 3 Tl at 2.33–3.08 Å
   O: 1 Si at 1.64 Å, 3 Tl at 2.43 Å